Relaxed crystal structures (computed, from a machine-learned potential, ±0.7 kcal/mol per atom)

### Co3MnP4O16
Space group Pm (No. 6), 24 atoms in the conventional cell
Cell: a = 4.762 Å, b = 5.792 Å, c = 9.573 Å, β = 90.18 °
Mn ×1 at 0.0739 0.5000 0.2773; neighbours 6 O at 1.84–2.20 Å
Co ×1 at 0.9487 0.0000 0.7317; neighbours 6 O at 1.84–2.09 Å
Co ×1 at 0.5536 0.0000 0.2274; neighbours 6 O at 1.85–2.12 Å
Co ×1 at 0.4520 0.5000 0.7690; neighbours 6 O at 1.85–2.09 Å
P ×1 at 0.8884 0.5000 0.5913; neighbours 4 O at 1.52–1.55 Å
P ×1 at 0.6128 0.5000 0.0934; neighbours 4 O at 1.53–1.54 Å
P ×1 at 0.3868 0.0000 0.9072; neighbours 4 O at 1.52–1.55 Å
P ×1 at 0.1077 0.0000 0.4092; neighbours 4 O at 1.51–1.56 Å
O ×1 at 0.8403 0.5000 0.4338; neighbours 1 P at 1.52 Å, 1 Mn at 1.87 Å
O ×2 at 0.7368 0.7064 0.6617; neighbours 1 P at 1.55 Å, 2 Co at 2.08 Å
O ×1 at 0.7951 0.0000 0.3794; neighbours 1 P at 1.51 Å, 1 Co at 1.85 Å
O ×1 at 0.7003 0.0000 0.8786; neighbours 1 P at 1.52 Å, 1 Co at 1.84 Å
O ×2 at 0.7626 0.7076 0.1623; neighbours 1 P at 1.54 Å, 1 Co at 2.06 Å, 1 Mn at 2.20 Å
O ×1 at 0.6522 0.5000 0.9351; neighbours 1 P at 1.53 Å, 1 Co at 1.85 Å
O ×1 at 0.3425 0.0000 0.0647; neighbours 1 P at 1.52 Å, 1 Co at 1.85 Å
O ×2 at 0.2355 0.2067 0.8369; neighbours 1 P at 1.55 Å, 2 Co at 2.07–2.09 Å
O ×1 at 0.2970 0.5000 0.1202; neighbours 1 P at 1.53 Å, 1 Mn at 1.84 Å
O ×1 at 0.2025 0.5000 0.6196; neighbours 1 P at 1.52 Å, 1 Co at 1.86 Å
O ×2 at 0.2600 0.2056 0.3374; neighbours 1 P at 1.56 Å, 1 Mn at 2.00 Å, 1 Co at 2.12 Å
O ×1 at 0.1564 0.0000 0.5656; neighbours 1 P at 1.51 Å, 1 Co at 1.87 Å
Volume 264.0 Å³ per formula unit, formation energy -1115 kcal/mol

### CoMnP2O8
Space group P2_1/m (No. 11), 24 atoms in the conventional cell
Cell: a = 4.709 Å, b = 5.763 Å, c = 9.657 Å, β = 91.29 °
Mn ×2 at 0.4260 0.2500 0.2807; neighbours 6 O at 1.85–2.24 Å
Co ×2 at 0.9314 0.7500 0.2212; neighbours 6 O at 1.92–2.14 Å
P ×2 at 0.3933 0.7500 0.4080; neighbours 4 O at 1.51–1.56 Å
P ×2 at 0.8898 0.2500 0.0926; neighbours 4 O at 1.51–1.56 Å
O ×2 at 0.6646 0.2500 0.4374; neighbours 1 P at 1.52 Å, 1 Mn at 1.86 Å
O ×2 at 0.7087 0.7500 0.3859; neighbours 1 P at 1.51 Å, 1 Co at 1.92 Å
O ×4 at 0.2377 0.9552 0.3340; neighbours 1 P at 1.56 Å, 1 Mn at 1.99 Å, 1 Co at 2.14 Å
O ×4 at 0.7465 0.0415 0.1666; neighbours 1 P at 1.56 Å, 1 Co at 1.96 Å, 1 Mn at 2.24 Å
O ×2 at 0.2103 0.2500 0.1187; neighbours 1 P at 1.52 Å, 1 Mn at 1.85 Å
O ×2 at 0.1711 0.7500 0.0613; neighbours 1 P at 1.51 Å, 1 Co at 1.93 Å
Volume 131.0 Å³ per formula unit, formation energy -587 kcal/mol